# SmAsO4 polymorphs (calculated, ±7 meV/atom)

a) I4_1/a, 72.7 Å³ per formula unit, relative energy 0 meV/atom
   Sm: 8 O at 2.40–2.44 Å
   As: 4 O at 1.69 Å
   O: 1 As at 1.69 Å, 2 Sm at 2.40–2.44 Å
b) P2_1/c, 76.5 Å³ per formula unit, relative energy 22 meV/atom
   Sm: 9 O at 2.38–2.96 Å
   As: 4 O at 1.68 Å
   O: 1 As at 1.68 Å, 2 Sm at 2.38–2.50 Å
   O: 1 As at 1.68 Å, 2 Sm at 2.41–2.46 Å
   O: 1 As at 1.68 Å, 3 Sm at 2.45–2.96 Å
   O: 1 As at 1.68 Å, 2 Sm at 2.43–2.50 Å
c) I4_1/amd, 82.0 Å³ per formula unit, relative energy 9 meV/atom
   Sm: 8 O at 2.36–2.47 Å
   As: 4 O at 1.68 Å
   O: 1 As at 1.68 Å, 2 Sm at 2.36–2.47 Å


# SmAsS polymorphs

a) Pnma, 63.6 Å³ per formula unit, energy above the lowest 0 meV/atom; a = 16.995 Å, b = 3.841 Å, c = 3.899 Å
   Sm (0.854, 0.250, 0.232): 5 S at 2.81–2.86 Å, 4 As at 3.08–3.18 Å
   As (0.498, 0.250, 0.788): 2 As at 2.54 Å, 4 Sm at 3.08–3.18 Å
   S (0.686, 0.250, 0.234): 5 Sm at 2.81–2.86 Å
b) P2_1/m, 63.6 Å³ per formula unit, energy above the lowest 0 meV/atom; a = 3.899 Å, b = 3.841 Å, c = 8.499 Å, β = 90.8 °
   Sm (0.240, 0.750, 0.792): 5 S at 2.81–2.86 Å, 4 As at 3.08–3.18 Å
   As (0.288, 0.250, 0.496): 2 As at 2.53 Å, 4 Sm at 3.08–3.18 Å
   S (0.255, 0.750, 0.128): 5 Sm at 2.81–2.86 Å


# SmAuSn polymorphs (±0.5 kcal/mol)

1) P6_3mc, 69.9 Å³ per formula unit, energy above the lowest 0.0 kcal/mol; a = 4.654 Å, c = 7.454 Å
   Sm (0.000, 0.000, 0.480): 6 Au at 3.04–3.54 Å, 6 Sn at 3.15–3.40 Å, 8 Sm at 3.73–4.65 Å
   Sn (0.333, 0.667, 0.700): 4 Au at 2.77–3.07 Å, 6 Sm at 3.15–3.40 Å
   Au (0.667, 0.333, 0.789): 4 Sn at 2.77–3.07 Å, 6 Sm at 3.04–3.54 Å
2) F-43m, 75.4 Å³ per formula unit, energy above the lowest 2.1 kcal/mol; a = 6.706 Å
   Sm (0.250, 0.750, 0.250): 4 Au at 2.90 Å, 6 Sn at 3.35 Å, 12 Sm at 4.74 Å
   Sn (0.250, 0.750, 0.750): 4 Au at 2.90 Å, 6 Sm at 3.35 Å
   Au (0.500, 0.500, 0.500): 4 Sn at 2.90 Å, 4 Sm at 2.90 Å


# SmB2C2 polymorphs (±7 meV/atom)

1) P4_2/mmc, 53.1 Å³ per formula unit, energy above the lowest 158 meV/atom
   Sm: 8 C at 2.74 Å, 8 B at 2.77 Å, 6 Sm at 3.68–3.80 Å
   B: 2 C at 1.61 Å, 1 B at 1.64 Å, 4 Sm at 2.77 Å
   C: 1 C at 1.42 Å, 2 B at 1.61 Å, 4 Sm at 2.74 Å
2) P4/mbm, 52.5 Å³ per formula unit, energy above the lowest 0 meV/atom
   Sm: 8 C at 2.72 Å, 8 B at 2.77 Å, 6 Sm at 3.67–3.78 Å
   B: 3 C at 1.52–1.61 Å, 4 Sm at 2.77 Å
   C: 3 B at 1.52–1.61 Å, 4 Sm at 2.72 Å


# SmB3O6 polymorphs (±1.5 kcal/mol)

a) C2/c, 98.1 Å³ per formula unit, energy above the lowest 6.7 kcal/mol
   Sm: 10 O at 2.34–2.73 Å
   B: 3 to 4 O at 1.33–1.48 Å
   O: 1 to 2 B at 1.33–1.48 Å, 1 to 2 Sm at 2.34–2.73 Å

b) Pnma, 91.9 Å³ per formula unit, energy above the lowest 0.0 kcal/mol
   Sm: 8 to 11 O at 2.30–3.28 Å
   B: 4 O at 1.44–1.52 Å
   O: 1 to 3 B at 1.44–1.52 Å, 0 to 3 Sm at 2.30–3.28 Å


# SmBr2 polymorphs (±0.5 kcal/mol)

1) Pnma, 110.6 Å³ per formula unit, energy above the lowest 0.0 kcal/mol; a = 7.805 Å, b = 4.598 Å, c = 12.328 Å
   Sm (0.750, 0.250, 0.001): 6 Br at 3.03 Å
   Br (0.585, 0.250, 0.625): 3 Sm at 3.04 Å
   Br (0.413, 0.250, 0.124): 3 Sm at 3.03 Å

2) Cmce, 110.6 Å³ per formula unit, energy above the lowest 0.0 kcal/mol; a = 4.597 Å, b = 7.804 Å, c = 12.330 Å
   Sm (0.500, 0.000, 0.500): 6 Br at 3.04 Å
   Br (0.500, 0.836, 0.124): 3 Sm at 3.04 Å